# Crystal structure (calculated, ±0.03 eV per atom)

### Ni2Mn3VP6O24
Space group P1 (No. 1), 36 atoms in the conventional cell
Cell: a = 8.165 Å, b = 8.320 Å, c = 8.382 Å, α = 119.35 °, β = 90.28 °, γ = 118.62 °
Mn ×1 at 0.6373 0.7146 0.3576; neighbours 6 O at 1.86–2.19 Å
Mn ×1 at 0.8576 0.2839 0.1412; neighbours 6 O at 1.82–1.93 Å
Mn ×1 at 0.3619 0.2858 0.6427; neighbours 6 O at 1.87–2.18 Å
V ×1 at 0.1440 0.7148 0.8597; neighbours 6 O at 1.82–1.97 Å
Ni ×1 at 0.0023 0.0005 0.0011; neighbours 6 O at 2.07–2.23 Å
Ni ×1 at 0.4991 0.0006 0.5004; neighbours 6 O at 2.02–2.13 Å
P ×1 at 0.9580 0.2129 0.7541; neighbours 4 O at 1.50–1.56 Å
P ×1 at 0.5522 0.8002 0.0478; neighbours 4 O at 1.48–1.56 Å
P ×1 at 0.2490 0.4992 0.4566; neighbours 4 O at 1.50–1.55 Å
P ×1 at 0.7488 0.4974 0.5385; neighbours 4 O at 1.50–1.55 Å
P ×1 at 0.4536 0.2059 0.9547; neighbours 4 O at 1.48–1.56 Å
P ×1 at 0.0388 0.7842 0.2485; neighbours 4 O at 1.51–1.56 Å
O ×1 at 0.5253 0.5899 0.8925; neighbours 1 P at 1.48 Å, 1 Mn at 2.03 Å
O ×1 at 0.3105 0.3716 0.4898; neighbours 1 P at 1.50 Å, 1 Mn at 1.87 Å
O ×1 at 0.1177 0.1815 0.6883; neighbours 1 P at 1.50 Å, 1 Mn at 1.88 Å
O ×1 at 0.9434 0.1752 0.9202; neighbours 1 P at 1.56 Å, 1 Mn at 1.93 Å, 1 Ni at 2.11 Å
O ×1 at 0.0131 0.4475 0.8301; neighbours 1 P at 1.53 Å, 1 V at 1.82 Å
O ×1 at 0.7594 0.0551 0.6016; neighbours 1 P at 1.51 Å, 1 Ni at 2.03 Å, 1 Mn at 2.19 Å
O ×1 at 0.7547 0.9885 0.0720; neighbours 1 P at 1.56 Å, 1 Mn at 1.92 Å, 1 Ni at 2.08 Å
O ×1 at 0.5565 0.8338 0.2459; neighbours 1 P at 1.54 Å, 1 Mn at 1.96 Å, 1 Ni at 2.10 Å
O ×1 at 0.8173 0.3798 0.3780; neighbours 1 P at 1.52 Å, 1 Mn at 1.84 Å
O ×1 at 0.4124 0.6882 0.4474; neighbours 1 P at 1.54 Å, 1 Mn at 1.94 Å, 1 Ni at 2.13 Å
O ×1 at 0.9105 0.6742 0.7376; neighbours 1 P at 1.55 Å, 1 V at 1.95 Å, 1 Ni at 2.23 Å
O ×1 at 0.6166 0.1768 0.9968; neighbours 1 P at 1.53 Å, 1 Mn at 1.84 Å
O ×1 at 0.3874 0.8264 0.0015; neighbours 1 P at 1.54 Å, 1 V at 1.83 Å
O ×1 at 0.0884 0.3226 0.2562; neighbours 1 P at 1.55 Å, 1 Mn at 1.92 Å, 1 Ni at 2.19 Å
O ×1 at 0.5861 0.3110 0.5518; neighbours 1 P at 1.54 Å, 1 Mn at 1.94 Å, 1 Ni at 2.12 Å
O ×1 at 0.1780 0.6126 0.6165; neighbours 1 P at 1.52 Å, 1 V at 1.87 Å
O ×1 at 0.4438 0.1689 0.7542; neighbours 1 P at 1.55 Å, 1 Mn at 1.94 Å, 1 Ni at 2.09 Å
O ×1 at 0.2514 0.0180 0.9321; neighbours 1 P at 1.56 Å, 1 V at 1.97 Å, 1 Ni at 2.07 Å
O ×1 at 0.2391 0.9457 0.4000; neighbours 1 P at 1.52 Å, 1 Ni at 2.02 Å, 1 Mn at 2.18 Å
O ×1 at 0.9861 0.5514 0.1729; neighbours 1 P at 1.53 Å, 1 Mn at 1.82 Å
O ×1 at 0.0531 0.8217 0.0824; neighbours 1 P at 1.56 Å, 1 V at 1.96 Å, 1 Ni at 2.11 Å
O ×1 at 0.8822 0.8202 0.3184; neighbours 1 P at 1.51 Å, 1 Mn at 1.87 Å
O ×1 at 0.6840 0.6219 0.5044; neighbours 1 P at 1.50 Å, 1 Mn at 1.86 Å
O ×1 at 0.4802 0.4175 0.1064; neighbours 1 P at 1.48 Å, 1 Mn at 2.01 Å
Volume 413.8 Å³ per formula unit, formation energy -80.60 eV per formula unit

---

# Crystal structures (±5 kJ/mol per atom)

CuLuS2
Space group P3m1 (No. 156), 4 atoms in the conventional cell
Cell: a = 3.842 Å, c = 6.097 Å
Lu ×1 at 0.3333 0.6667 0.0027; neighbours 6 S at 2.62–2.73 Å
Cu ×1 at 0.6667 0.3333 0.4004; neighbours 4 S at 2.29–2.37 Å
S ×1 at 0.6667 0.3333 0.7755; neighbours 1 Cu at 2.29 Å, 3 Lu at 2.62 Å
S ×1 at 0.0000 0.0000 0.2645; neighbours 3 Cu at 2.37 Å, 3 Lu at 2.73 Å
Volume 77.9 Å³ per formula unit, formation energy -621 kJ/mol

---

LiSrCuN
Space group P1 (No. 1), 32 atoms in the conventional cell
Cell: a = 6.356 Å, b = 7.343 Å, c = 12.544 Å, α = 81.12 °, β = 76.08 °, γ = 88.99 °
Sr ×1 at 0.8410 0.3963 0.1567; neighbours 3 N at 2.56–2.80 Å, 2 Li at 2.82–3.31 Å, 3 Cu at 3.02–3.34 Å, 1 Sr at 3.38 Å
Sr ×1 at 0.3101 0.6585 0.1597; neighbours 2 N at 2.48–2.63 Å, 4 Cu at 2.90–3.21 Å, 2 Li at 3.10–3.16 Å, 1 Sr at 3.21 Å
Sr ×1 at 0.1919 0.2293 0.6244; neighbours 3 N at 2.49–2.60 Å, 4 Li at 2.93–3.22 Å, 4 Cu at 2.95–3.39 Å, 1 Sr at 3.29 Å
Sr ×1 at 0.7623 0.6030 0.3855; neighbours 3 N at 2.50–2.74 Å, 3 Li at 2.84–3.42 Å, 4 Cu at 3.08–3.34 Å, 1 Sr at 3.38 Å
Sr ×1 at 0.1342 0.0138 0.2722; neighbours 4 N at 2.57–2.79 Å, 3 Li at 2.76–3.49 Å, 1 Sr at 3.21 Å, 3 Cu at 3.36–3.50 Å
Sr ×1 at 0.0165 0.8406 0.7893; neighbours 3 N at 2.53–2.73 Å, 1 Li at 2.96 Å, 4 Cu at 3.11–3.38 Å, 3 Sr at 3.26–3.29 Å
Sr ×1 at 0.5453 0.8551 0.7285; neighbours 3 N at 2.39–2.87 Å, 1 Cu at 2.96 Å, 2 Sr at 3.26 Å
Sr ×1 at 0.6076 0.2912 0.7895; neighbours 3 N at 2.49–2.64 Å, 2 Li at 2.84–3.18 Å, 3 Cu at 3.17–3.21 Å
Li ×1 at 0.5718 0.1529 0.3937; neighbours 2 N at 1.92 Å, 3 Li at 2.91–3.01 Å, 1 Cu at 2.94 Å, 1 Sr at 3.31 Å
Li ×1 at 0.1431 0.3097 0.3825; neighbours 2 N at 1.91–1.96 Å, 1 Cu at 2.47 Å, 3 Li at 2.49–2.97 Å, 3 Sr at 2.76–3.21 Å
Li ×1 at 0.0768 0.3071 0.8778; neighbours 2 N at 2.02 Å, 2 Cu at 2.55–3.15 Å, 1 Li at 2.57 Å, 1 Sr at 3.22 Å
Li ×1 at 0.6922 0.9217 0.1682; neighbours 2 N at 1.96–2.01 Å, 1 Li at 2.51 Å, 2 Cu at 2.64–3.14 Å, 3 Sr at 3.16–3.49 Å
Li ×1 at 0.2583 0.0333 0.9726; neighbours 2 N at 1.96–2.18 Å, 2 Cu at 2.43–2.63 Å, 2 Li at 2.57–2.77 Å, 1 Sr at 3.18 Å
Li ×1 at 0.9484 0.7519 0.0338; neighbours 2 N at 1.94–2.02 Å, 2 Li at 2.51–2.77 Å, 3 Cu at 2.60–2.82 Å, 3 Sr at 2.82–3.10 Å
Li ×1 at 0.9305 0.0448 0.5082; neighbours 3 N at 1.96–2.44 Å, 3 Li at 2.25–3.01 Å, 2 Cu at 2.49–3.21 Å, 2 Sr at 2.93–2.97 Å
Li ×1 at 0.7540 0.2987 0.5560; neighbours 3 N at 1.98–2.49 Å, 3 Li at 2.25–2.91 Å, 3 Sr at 2.84–3.12 Å, 1 Cu at 2.90 Å
Cu ×1 at 0.9764 0.6144 0.5956; neighbours 1 N at 1.88 Å, 3 Cu at 2.48–2.70 Å, 2 Li at 2.90–3.21 Å, 3 Sr at 3.13–3.26 Å
Cu ×1 at 0.3984 0.5949 0.6015; neighbours 1 N at 1.87 Å, 3 Cu at 2.33–2.70 Å, 3 Sr at 2.95–3.10 Å
Cu ×1 at 0.6078 0.8947 0.9752; neighbours 1 N at 1.93 Å, 3 Li at 2.43–2.64 Å, 2 Cu at 2.51–3.02 Å, 2 Sr at 2.95–3.11 Å
Cu ×1 at 0.2914 0.5180 0.9587; neighbours 1 N at 1.87 Å, 2 Cu at 2.51 Å, 2 Li at 2.55–2.82 Å, 3 Sr at 2.90–3.34 Å
Cu ×1 at 0.6837 0.5632 0.9548; neighbours 1 N at 2.02 Å, 3 Cu at 2.51–2.59 Å, 2 Li at 2.65–3.15 Å, 4 Sr at 3.02–3.21 Å
Cu ×1 at 0.4767 0.2588 0.0523; neighbours 1 N at 1.87 Å, 3 Cu at 2.51–3.02 Å, 2 Li at 2.63–3.14 Å, 3 Sr at 3.17–3.36 Å
Cu ×1 at 0.2645 0.6034 0.4226; neighbours 3 Cu at 2.37–2.58 Å, 1 Li at 2.47 Å, 5 Sr at 3.08–3.50 Å
Cu ×1 at 0.2598 0.8593 0.5169; neighbours 1 N at 1.80 Å, 3 Cu at 2.33–2.48 Å, 2 Li at 2.49–2.94 Å, 3 Sr at 3.19–3.38 Å
N ×1 at 0.2677 0.0888 0.4410; neighbours 1 Cu at 1.80 Å, 3 Li at 1.91–2.12 Å, 2 Sr at 2.60 Å
N ×1 at 0.8217 0.0898 0.6618; neighbours 2 Li at 1.96–1.98 Å, 4 Sr at 2.39–2.72 Å
N ×1 at 0.0032 0.5384 0.9473; neighbours 2 Cu at 1.87–2.02 Å, 2 Li at 2.02 Å, 2 Sr at 2.63–2.73 Å
N ×1 at 0.4446 0.0043 0.0990; neighbours 2 Cu at 1.87–1.93 Å, 2 Li at 2.01–2.18 Å, 2 Sr at 2.57–2.63 Å
N ×1 at 0.2515 0.0962 0.8156; neighbours 2 Li at 1.96–2.03 Å, 4 Sr at 2.53–2.70 Å
N ×1 at 0.9263 0.7532 0.1909; neighbours 2 Li at 1.94–1.96 Å, 4 Sr at 2.48–2.80 Å
N ×1 at 0.8587 0.2659 0.3556; neighbours 4 Li at 1.94–2.49 Å, 3 Sr at 2.56–2.68 Å
N ×1 at 0.6837 0.5489 0.6128; neighbours 2 Cu at 1.87 Å, 1 Li at 2.07 Å, 3 Sr at 2.64–2.87 Å
Volume 70.2 Å³ per formula unit, formation energy -88 kJ/mol

---

Na3Zn4H4P4NO16
Space group Pbcn (No. 60), 128 atoms in the conventional cell
Cell: a = 8.173 Å, b = 10.318 Å, c = 17.334 Å
Na ×4 at 0.5000 0.5297 0.7500; neighbours 6 O at 2.36–2.80 Å
Na ×8 at 0.5125 0.1824 0.9969; neighbours 7 O at 2.34–3.01 Å
Zn ×8 at 0.6736 0.5515 0.9257; neighbours 4 O at 1.92–1.97 Å
Zn ×8 at 0.6989 0.8204 0.6627; neighbours 4 O at 1.93–1.96 Å
P ×8 at 0.7051 0.8151 0.8429; neighbours 4 O at 1.53 Å
P ×8 at 0.7120 0.5700 0.5796; neighbours 4 O at 1.53 Å
H ×8 at 0.4995 0.0274 0.7979; neighbours 1 N at 1.02 Å
H ×8 at 0.6045 0.1418 0.7512; neighbours 1 N at 1.03 Å
N ×4 at 0.5000 0.0856 0.7500; neighbours 4 H at 1.02 Å
O ×8 at 0.5298 0.8610 0.8610; neighbours 1 P at 1.54 Å, 1 Zn at 1.96 Å, 1 Na at 2.53 Å
O ×8 at 0.5435 0.6103 0.5498; neighbours 1 P at 1.53 Å, 1 Zn at 1.92 Å, 1 Na at 2.34 Å
O ×8 at 0.6856 0.5639 0.3381; neighbours 1 P at 1.54 Å, 1 Zn at 1.93 Å, 1 Na at 2.36 Å
O ×8 at 0.6907 0.1938 0.5982; neighbours 1 P at 1.54 Å, 1 Zn at 1.94 Å, 1 Na at 2.34 Å
O ×8 at 0.6953 0.5128 0.1528; neighbours 1 P at 1.54 Å, 1 Zn at 1.93 Å, 1 Na at 2.36 Å
O ×8 at 0.6958 0.9960 0.5159; neighbours 1 P at 1.54 Å, 1 Zn at 1.96 Å, 2 Na at 2.40–2.58 Å
O ×8 at 0.7096 0.7428 0.7649; neighbours 1 P at 1.54 Å, 1 Zn at 1.95 Å, 1 Na at 2.80 Å
O ×8 at 0.7317 0.2237 0.9056; neighbours 1 P at 1.53 Å, 1 Zn at 1.97 Å, 2 Na at 2.43–3.01 Å
Volume 365.4 Å³ per formula unit, formation energy -6543 kJ/mol